Relaxed crystal structures (calculated, ±0.7 kcal/mol per atom)

Na5NiSO2
Space group P4/mmm (No. 123), 9 atoms in the conventional cell
Cell: a = 4.524 Å, c = 8.059 Å
Na ×4 at 0.0000 0.5000 0.2589
Na ×1 at 0.0000 0.0000 0.5000
Ni ×1 at 0.0000 0.0000 0.0000
S ×1 at 0.5000 0.5000 0.5000
O ×2 at 0.0000 0.0000 0.7800
Volume 165.0 Å³ per formula unit, formation energy -269 kcal/mol

---

Li2NiTi3O8
Space group P2_13 (No. 198), 56 atoms in the conventional cell
Cell: a = 8.325 Å
Li ×4 at 0.6261 0.3739 0.8739
Li ×4 at 0.7468 0.2468 0.2532
Ti ×12 at 0.6149 0.1220 0.6302
Ni ×4 at 0.5018 0.9982 0.0018
O ×12 at 0.6065 0.6262 0.8897
O ×4 at 0.6104 0.1104 0.3896
O ×12 at 0.6224 0.6420 0.3588
O ×4 at 0.6373 0.8627 0.1373
Volume 144.3 Å³ per formula unit, formation energy -904 kcal/mol

---

N2SO3
Space group P2_1 (No. 4), 48 atoms in the conventional cell
Cell: a = 6.004 Å, b = 8.510 Å, c = 16.819 Å, β = 90.21 °
S ×2 at 0.0690 0.1144 0.0929
S ×2 at 0.5654 0.8856 0.4071
S ×2 at 0.4309 0.8874 0.9071
S ×2 at 0.9311 0.1126 0.5930
N ×2 at 0.0916 0.6534 0.1467
N ×2 at 0.5868 0.3462 0.3536
N ×2 at 0.4083 0.3482 0.8534
N ×2 at 0.9095 0.6520 0.6464
N ×2 at 0.4616 0.9357 0.1349
N ×2 at 0.9573 0.0643 0.3652
N ×2 at 0.0382 0.0661 0.8653
N ×2 at 0.5392 0.9340 0.6349
O ×2 at 0.0186 0.1306 0.1746
O ×2 at 0.5133 0.8697 0.3254
O ×2 at 0.4813 0.8713 0.8255
O ×2 at 0.9831 0.1286 0.6746
O ×2 at 0.9908 0.9842 0.0488
O ×2 at 0.4883 0.0157 0.4513
O ×2 at 0.5091 0.0175 0.9513
O ×2 at 0.0081 0.9825 0.5488
O ×2 at 0.2030 0.2290 0.0546
O ×2 at 0.7001 0.7708 0.4453
O ×2 at 0.2970 0.7727 0.9454
O ×2 at 0.7964 0.2274 0.5547
Volume 107.4 Å³ per formula unit, formation energy -109 kcal/mol